SrTiO3 polymorphs (calculated, ±0.8 kcal/mol)

1) Pm-3m, 58.8 Å³ per formula unit, energy above the lowest 0.1 kcal/mol
   Sr: 12 O at 2.75 Å
   Ti: 6 O at 1.94 Å
   O: 2 Ti at 1.94 Å, 4 Sr at 2.75 Å

2) P6_3/mmc, 60.8 Å³ per formula unit, energy above the lowest 6.0 kcal/mol
   Sr: 12 O at 2.64–3.01 Å
   Sr: 12 O at 2.78 Å
   Ti: 6 O at 1.89–2.00 Å, 1 Ti at 2.65 Å
   Ti: 6 O at 1.94 Å
   O: 2 Ti at 1.89–1.94 Å, 4 Sr at 2.79–3.01 Å
   O: 2 Ti at 2.00 Å, 4 Sr at 2.64–2.78 Å

3) Cc, 59.1 Å³ per formula unit, energy above the lowest 0.0 kcal/mol
   Sr: 12 O at 2.62–2.90 Å
   Ti: 6 O at 1.88–2.02 Å
   O: 2 Ti at 1.89–2.02 Å, 4 Sr at 2.62–2.90 Å
   O: 2 Ti at 1.88–2.02 Å, 4 Sr at 2.67–2.83 Å
   O: 2 Ti at 1.89–2.02 Å, 4 Sr at 2.68–2.83 Å

4) R-3, 65.3 Å³ per formula unit, energy above the lowest 16.1 kcal/mol
   Sr: 9 O at 2.41–3.27 Å
   Ti: 6 O at 1.89–2.08 Å
   O: 2 Ti at 1.89–2.08 Å, 3 Sr at 2.41–3.27 Å

SrTiP2O8 polymorphs (±7 meV/atom)

1) P-1, 153.9 Å³ per formula unit, energy above the lowest 118 meV/atom; a = 5.356 Å, b = 6.979 Å, c = 9.053 Å, α = 108.4 °, β = 100.3 °, γ = 98.8 °
   Sr: 9 O at 2.39–3.35 Å
   Ti: 6 O at 1.78–2.18 Å
   P: 4 O at 1.48–1.59 Å
   O: 1 P at 1.48–1.59 Å, 0 to 3 Sr at 2.39–3.35 Å, 0 to 2 Ti at 1.78–2.18 Å

2) C2/m, 152.2 Å³ per formula unit, energy above the lowest 4 meV/atom; a = 8.039 Å, b = 5.182 Å, c = 7.322 Å, β = 93.6 °
   Sr: 10 O at 2.59–3.08 Å
   Ti: 6 O at 1.87–1.96 Å
   P: 4 O at 1.50–1.55 Å
   O: 1 P at 1.50–1.55 Å, 0 to 3 Sr at 2.59–3.08 Å, 0 to 1 Ti at 1.87–1.96 Å

3) C2/c, 152.8 Å³ per formula unit, energy above the lowest 0 meV/atom; a = 16.384 Å, b = 5.158 Å, c = 8.078 Å, β = 116.5 °
   Sr: 8 O at 2.61–2.68 Å
   Ti: 6 O at 1.87–1.97 Å
   P: 4 O at 1.50–1.55 Å
   O: 1 P at 1.50–1.55 Å, 0 to 1 Ti at 1.87–1.97 Å, 0 to 2 Sr at 2.61–2.68 Å

SrUO4 polymorphs (±4 kJ/mol)

a) R-3m, 81.1 Å³ per formula unit, relative energy 0.0 kJ/mol; a = 3.908 Å, c = 18.396 Å
   Sr (0.667, 0.333, 0.833): 8 O at 2.51–2.59 Å
   U (0.333, 0.667, 0.667): 8 O at 1.96–2.31 Å
   O (0.667, 0.333, 0.693): 3 U at 2.31 Å, 1 Sr at 2.59 Å
   O (0.333, 0.667, 0.773): 1 U at 1.96 Å, 3 Sr at 2.51 Å

b) Pbcm, 88.1 Å³ per formula unit, relative energy 2.8 kJ/mol; a = 5.481 Å, b = 7.940 Å, c = 8.097 Å
   Sr (0.475, 0.700, 0.250): 10 O at 2.49–3.22 Å
   U (0.000, 0.500, 0.000): 6 O at 1.89–2.20 Å
   O (0.140, 0.466, 0.750): 2 U at 2.18 Å, 2 Sr at 2.49–3.22 Å
   O (0.173, 0.750, 0.500): 2 U at 2.20 Å, 2 Sr at 2.65 Å
   O (0.301, 0.419, 0.080): 1 U at 1.89 Å, 3 Sr at 2.53–3.09 Å

c) R-3m, 81.7 Å³ per formula unit, relative energy 60.8 kJ/mol; a = 3.895 Å, c = 18.653 Å
   Sr (0.667, 0.333, 0.833): 6 O at 2.51 Å
   U (0.333, 0.667, 0.667): 8 O at 1.98–2.28 Å
   O (0.000, 0.000, 0.894): 1 U at 1.98 Å, 3 Sr at 2.51 Å
   O (0.333, 0.667, 0.978): 3 U at 2.28 Å

SrUSe2O8 polymorphs (±7 meV/atom)

a) P-1, 194.9 Å³ per formula unit, relative energy 643 meV/atom
   Sr: 9 O at 2.49–2.83 Å
   U: 8 O at 1.85–3.26 Å, 1 Se at 2.86 Å
   Se: 1 to 3 O at 1.67–1.83 Å, 0 to 1 U at 2.86 Å
   O: 0 to 1 Se at 1.67–1.83 Å, 0 to 2 U at 1.85–3.26 Å, 0 to 3 Sr at 2.49–2.83 Å, 0 to 1 O at 1.49 Å
b) P-1, 192.8 Å³ per formula unit, relative energy 0 meV/atom
   Sr: 8 O at 2.44–2.86 Å
   U: 7 O at 1.78–2.56 Å
   Se: 3 O at 1.66–1.77 Å
   O: 0 to 1 Se at 1.66–1.77 Å, 0 to 2 U at 1.78–2.56 Å, 0 to 2 Sr at 2.44–2.86 Å

SrV4O10 polymorphs (±10 kJ/mol)

A) P-1, 189.2 Å³ per formula unit, relative energy 0.0 kJ/mol; a = 6.159 Å, b = 7.371 Å, c = 8.740 Å, α = 90.0 °, β = 88.4 °, γ = 72.6 °
   Sr: 8 O at 2.53–3.07 Å
   V: 6 O at 1.61–2.54 Å
   O: 1 to 4 V at 1.61–2.54 Å, 0 to 2 Sr at 2.53–3.07 Å
B) Cm, 189.6 Å³ per formula unit, relative energy 27.7 kJ/mol; a = 11.640 Å, b = 3.721 Å, c = 8.761 Å, β = 91.4 °
   Sr: 7 O at 2.48–2.63 Å
   V: 6 O at 1.61–2.44 Å
   O: 1 to 4 V at 1.61–2.44 Å, 0 to 2 Sr at 2.48–2.63 Å

SrV6O11 polymorphs (±3 kcal/mol)

A) Cmcm, 188.0 Å³ per formula unit, relative energy 0.0 kcal/mol; a = 5.757 Å, b = 10.103 Å, c = 12.930 Å
   Sr: 12 O at 2.69–2.92 Å
   V: 5 to 6 O at 1.74–2.11 Å, 0 to 1 V at 2.72 Å
   O: 3 to 4 V at 1.74–2.11 Å, 0 to 2 Sr at 2.69–2.92 Å

B) P6_3/mmc, 188.5 Å³ per formula unit, relative energy 0.4 kcal/mol; a = 5.782 Å, c = 13.024 Å
   Sr: 12 O at 2.71–2.90 Å
   V: 5 to 6 O at 1.84–2.12 Å, 0 to 1 V at 2.69 Å
   O: 3 to 4 V at 1.84–2.12 Å, 0 to 2 Sr at 2.71–2.90 Å